Relaxed crystal structures (calculated, machine-learned potential, ±5 kJ/mol per atom)

### Li2FeHP2O8
Space group Pc (No. 7), 28 atoms in the conventional cell
Cell: a = 6.043 Å, b = 8.405 Å, c = 7.436 Å, β = 121.98 °
Li ×2 at 0.1264 0.9739 0.6673; neighbours 4 O at 1.89–2.21 Å
Li ×2 at 0.9079 0.1802 0.7906; neighbours 5 O at 1.88–2.29 Å
Fe ×2 at 0.3729 0.3308 0.4175; neighbours 5 O at 1.85–2.01 Å
P ×2 at 0.4512 0.7188 0.3678; neighbours 4 O at 1.48–1.58 Å
P ×2 at 0.8446 0.2068 0.3378; neighbours 4 O at 1.51–1.60 Å
H ×2 at 0.0178 0.6775 0.5784; neighbours 1 O at 0.96 Å
O ×2 at 0.0338 0.6545 0.9019; neighbours 1 P at 1.52 Å, 1 Fe at 1.99 Å
O ×2 at 0.5675 0.2729 0.7271; neighbours 1 P at 1.54 Å, 1 Li at 2.01 Å, 1 Fe at 2.01 Å
O ×2 at 0.6685 0.7956 0.5847; neighbours 2 P at 1.58–1.60 Å
O ×2 at 0.4255 0.4522 0.9168; neighbours 1 P at 1.51 Å, 1 Fe at 1.85 Å
O ×2 at 0.6757 0.2227 0.4323; neighbours 1 P at 1.52 Å, 1 Fe at 1.99 Å, 1 Li at 2.29 Å
O ×2 at 0.9730 0.9547 0.8788; neighbours 1 P at 1.51 Å, 3 Li at 1.93–2.21 Å
O ×2 at 0.2148 0.1807 0.7838; neighbours 1 P at 1.48 Å, 2 Li at 1.88 Å
O ×2 at 0.1673 0.7468 0.6333; neighbours 1 H at 0.96 Å, 1 Fe at 1.91 Å, 2 Li at 1.96–2.26 Å
Volume 160.2 Å³ per formula unit, formation energy -2994 kJ/mol

### LiFe2HP2O8
Space group P-1 (No. 2), 56 atoms in the conventional cell
Cell: a = 4.910 Å, b = 8.401 Å, c = 15.074 Å, α = 84.22 °, β = 89.83 °, γ = 89.98 °
Li ×2 at 0.9790 0.0873 0.2810; neighbours 3 O at 1.92–2.08 Å
Li ×2 at 0.8471 0.4890 0.2248; neighbours 3 O at 1.91–2.18 Å
Fe ×2 at 0.2442 0.0827 0.5009; neighbours 6 O at 2.08–2.17 Å
Fe ×2 at 0.7561 0.0814 0.0007; neighbours 6 O at 2.05–2.16 Å
Fe ×2 at 0.7562 0.4171 0.9999; neighbours 6 O at 2.05–2.16 Å
Fe ×2 at 0.2456 0.4168 0.5006; neighbours 6 O at 2.10–2.14 Å
P ×2 at 0.2603 0.2294 0.1125; neighbours 4 O at 1.52–1.59 Å
P ×2 at 0.7426 0.2293 0.6123; neighbours 4 O at 1.53–1.56 Å
P ×2 at 0.7393 0.2731 0.3840; neighbours 4 O at 1.53–1.56 Å
P ×2 at 0.2669 0.2692 0.8848; neighbours 4 O at 1.51–1.57 Å
H ×2 at 0.4399 0.2395 0.2444; neighbours 1 O at 1.01 Å
H ×2 at 0.5700 0.2368 0.7444; neighbours 1 O at 1.01 Å
O ×2 at 0.4057 0.0837 0.0828; neighbours 1 P at 1.52 Å, 2 Fe at 2.12 Å
O ×2 at 0.5984 0.0836 0.5794; neighbours 1 P at 1.54 Å, 2 Fe at 2.08–2.11 Å
O ×2 at 0.8993 0.1147 0.4109; neighbours 1 P at 1.56 Å, 1 Li at 2.03 Å, 2 Fe at 2.14–2.17 Å
O ×2 at 0.9600 0.2344 0.0863; neighbours 1 P at 1.53 Å, 2 Fe at 2.16 Å
O ×2 at 0.2603 0.2108 0.2184; neighbours 1 H at 1.01 Å, 1 P at 1.59 Å, 1 Li at 1.92 Å
O ×2 at 0.1074 0.1165 0.9179; neighbours 1 P at 1.54 Å, 2 Fe at 2.08–2.13 Å
O ×2 at 0.0409 0.2320 0.5816; neighbours 1 P at 1.53 Å, 2 Fe at 2.09–2.13 Å
O ×2 at 0.7296 0.2875 0.2820; neighbours 1 P at 1.53 Å, 2 Li at 1.91–2.08 Å
O ×2 at 0.7457 0.2044 0.7159; neighbours 1 H at 1.01 Å, 1 P at 1.56 Å
O ×2 at 0.4479 0.2632 0.4210; neighbours 1 P at 1.53 Å, 2 Fe at 2.09 Å
O ×2 at 0.4061 0.3866 0.0837; neighbours 1 P at 1.53 Å, 2 Fe at 2.13 Å
O ×2 at 0.2941 0.2978 0.7847; neighbours 1 P at 1.51 Å, 1 Li at 1.91 Å
O ×2 at 0.5544 0.2627 0.9265; neighbours 1 P at 1.55 Å, 2 Fe at 2.05 Å
O ×2 at 0.8963 0.4146 0.4164; neighbours 1 P at 1.54 Å, 2 Fe at 2.10–2.14 Å
O ×2 at 0.5962 0.3856 0.5812; neighbours 1 P at 1.53 Å, 2 Fe at 2.11 Å
O ×2 at 0.8923 0.5823 0.0855; neighbours 1 P at 1.57 Å, 2 Fe at 2.10–2.15 Å, 1 Li at 2.18 Å
Volume 154.6 Å³ per formula unit, formation energy -2879 kJ/mol

### Li2FeHPO5
Space group P-1 (No. 2), 20 atoms in the conventional cell
Cell: a = 5.281 Å, b = 5.476 Å, c = 7.449 Å, α = 108.48 °, β = 109.47 °, γ = 95.27 °
Li ×2 at 0.5122 0.1401 0.8381; neighbours 6 O at 1.94–2.37 Å
Li ×2 at 0.7649 0.3872 0.6899; neighbours 4 O at 1.91–2.11 Å
Fe ×1 at 0.0000 0.0000 0.5000; neighbours 6 O at 2.10–2.19 Å
Fe ×1 at 0.0000 0.0000 0.0000; neighbours 6 O at 2.09–2.17 Å
P ×2 at 0.6691 0.3753 0.2394; neighbours 4 O at 1.53–1.54 Å
H ×2 at 0.3215 0.0946 0.3635; neighbours 1 O at 0.97 Å
O ×2 at 0.8299 0.0567 0.7237; neighbours 1 H at 0.97 Å, 2 Li at 1.95–2.14 Å, 2 Fe at 2.09 Å
O ×2 at 0.7212 0.2419 0.3987; neighbours 1 P at 1.54 Å, 2 Li at 1.98–2.18 Å, 1 Fe at 2.18 Å
O ×2 at 0.3528 0.3364 0.6660; neighbours 1 P at 1.54 Å, 2 Li at 1.96–2.11 Å, 1 Fe at 2.19 Å
O ×2 at 0.3909 0.2247 0.0645; neighbours 1 P at 1.53 Å, 2 Li at 1.94–2.37 Å, 1 Fe at 2.12 Å
O ×2 at 0.8933 0.3596 0.1515; neighbours 1 P at 1.53 Å, 2 Li at 1.91–2.36 Å, 1 Fe at 2.17 Å
Volume 93.9 Å³ per formula unit, formation energy -2104 kJ/mol

### Li2FeHPO5
Space group P2_1/c (No. 14), 40 atoms in the conventional cell
Cell: a = 8.016 Å, b = 9.632 Å, c = 5.370 Å, β = 104.51 °
Li ×4 at 0.6767 0.1648 0.7542; neighbours 4 O at 1.96–2.25 Å
Li ×4 at 0.5890 0.8356 0.8423; neighbours 4 O at 1.93–2.08 Å
Fe ×4 at 0.0034 0.8620 0.6812; neighbours 5 O at 1.97–2.29 Å
P ×4 at 0.6942 0.5359 0.8766; neighbours 4 O at 1.53–1.56 Å
H ×4 at 0.0077 0.6210 0.6362; neighbours 1 O at 0.97 Å
O ×4 at 0.9202 0.1837 0.9330; neighbours 1 H at 0.97 Å, 1 Li at 1.96 Å, 2 Fe at 1.97–2.06 Å
O ×4 at 0.8663 0.5445 0.7913; neighbours 1 P at 1.56 Å, 2 Fe at 2.03–2.29 Å
O ×4 at 0.7462 0.9126 0.6591; neighbours 1 P at 1.55 Å, 1 Li at 1.93 Å, 1 Fe at 2.09 Å
O ×4 at 0.6360 0.3845 0.8694; neighbours 1 P at 1.53 Å, 3 Li at 1.93–2.25 Å
O ×4 at 0.5615 0.6325 0.7078; neighbours 1 P at 1.53 Å, 3 Li at 2.00–2.08 Å
Volume 100.3 Å³ per formula unit, formation energy -2091 kJ/mol

### LiFeH2PO5
Space group Pca2_1 (No. 29), 80 atoms in the conventional cell
Cell: a = 16.308 Å, b = 4.970 Å, c = 10.103 Å
Li ×4 at 0.0181 0.9925 0.1815; neighbours 4 O at 1.88–1.96 Å
Li ×4 at 0.7706 0.3807 0.3896; neighbours 4 O at 1.90–1.94 Å
Fe ×4 at 0.2113 0.9574 0.1298; neighbours 5 O at 1.99–2.57 Å
Fe ×4 at 0.4655 0.6612 0.4406; neighbours 5 O at 1.98–2.36 Å
P ×4 at 0.6104 0.5050 0.2365; neighbours 4 O at 1.53 Å
P ×4 at 0.8597 0.8729 0.3332; neighbours 4 O at 1.53–1.54 Å
H ×4 at 0.8538 0.4510 0.9908; neighbours 1 O at 0.98 Å
H ×4 at 0.8934 0.9761 0.0687; neighbours 1 O at 0.98 Å
H ×4 at 0.8030 0.5558 0.1100; neighbours 1 O at 0.97 Å
H ×4 at 0.5583 0.1402 0.4602; neighbours 1 O at 0.97 Å
O ×4 at 0.9465 0.9966 0.0252; neighbours 2 H at 0.97 Å, 1 Li at 1.96 Å, 1 Fe at 2.36 Å
O ×4 at 0.8028 0.4221 0.0396; neighbours 2 H at 0.97 Å, 1 Li at 1.94 Å, 1 Fe at 2.57 Å
O ×4 at 0.5599 0.3528 0.1318; neighbours 1 P at 1.54 Å, 1 Li at 1.91 Å, 1 Fe at 1.98 Å
O ×4 at 0.6170 0.8022 0.1990; neighbours 1 P at 1.53 Å, 1 Li at 1.92 Å, 1 Fe at 2.07 Å
O ×4 at 0.3167 0.1185 0.1975; neighbours 1 P at 1.54 Å, 1 Fe at 2.02 Å
O ×4 at 0.6948 0.3704 0.2464; neighbours 1 P at 1.53 Å, 1 Li at 1.90 Å, 1 Fe at 2.03 Å
O ×4 at 0.4424 0.9810 0.3218; neighbours 1 P at 1.54 Å, 1 Li at 1.88 Å, 1 Fe at 2.03 Å
O ×4 at 0.5672 0.4737 0.3713; neighbours 1 P at 1.54 Å, 1 Fe at 2.03 Å
O ×4 at 0.8706 0.5801 0.3754; neighbours 1 P at 1.53 Å, 1 Li at 1.91 Å, 1 Fe at 2.06 Å
O ×4 at 0.8068 0.0241 0.4357; neighbours 1 P at 1.54 Å, 1 Li at 1.93 Å, 1 Fe at 1.99 Å
Volume 102.4 Å³ per formula unit, formation energy -1910 kJ/mol

### LiFeH8P3O13
Space group P-1 (No. 2), 52 atoms in the conventional cell
Cell: a = 6.995 Å, b = 7.515 Å, c = 9.789 Å, α = 84.25 °, β = 74.80 °, γ = 78.39 °
Li ×1 at 0.0000 0.0000 0.0000; neighbours 6 O at 2.08–2.14 Å
Li ×1 at 0.0000 0.5000 0.5000; neighbours 6 O at 1.98–2.20 Å
Fe ×2 at 0.8198 0.8105 0.7617; neighbours 7 O at 2.09–2.34 Å
P ×2 at 0.3254 0.8125 0.7412; neighbours 4 O at 1.48–1.61 Å
P ×2 at 0.2370 0.8069 0.4748; neighbours 4 O at 1.47–1.61 Å
P ×2 at 0.5901 0.4645 0.7332; neighbours 4 O at 1.48–1.61 Å
H ×2 at 0.3641 0.9961 0.9704; neighbours 1 O at 0.97 Å
H ×2 at 0.8035 0.8080 0.4441; neighbours 1 O at 0.96 Å
H ×2 at 0.3109 0.8658 0.0995; neighbours 1 O at 0.98 Å
H ×2 at 0.9281 0.7361 0.2091; neighbours 1 O at 0.98 Å
H ×2 at 0.6857 0.6844 0.3968; neighbours 1 O at 0.97 Å
H ×2 at 0.8590 0.6682 0.0097; neighbours 1 O at 0.99 Å
H ×2 at 0.6554 0.6252 0.9991; neighbours 1 O at 0.98 Å
H ×2 at 0.0966 0.6363 0.0921; neighbours 1 O at 0.97 Å
O ×2 at 0.4784 0.8824 0.7902; neighbours 1 P at 1.48 Å, 1 Fe at 2.29 Å
O ×2 at 0.2722 0.9908 0.0637; neighbours 2 H at 0.97 Å, 1 Li at 2.14 Å, 1 Fe at 2.26 Å
O ×2 at 0.1852 0.9579 0.3750; neighbours 1 P at 1.47 Å, 1 Fe at 2.09 Å
O ×2 at 0.3562 0.8703 0.5745; neighbours 2 P at 1.60–1.61 Å
O ×2 at 0.1089 0.8617 0.8134; neighbours 1 P at 1.48 Å, 1 Li at 2.08 Å, 1 Fe at 2.32 Å
O ×2 at 0.9864 0.7398 0.1067; neighbours 2 H at 0.97 Å, 1 Li at 2.13 Å
O ×2 at 0.8202 0.7065 0.3866; neighbours 2 H at 0.96 Å, 1 Li at 2.20 Å
O ×2 at 0.7932 0.6278 0.9435; neighbours 2 H at 0.98 Å, 1 Fe at 2.13 Å
O ×2 at 0.7585 0.5665 0.6778; neighbours 1 P at 1.49 Å, 1 Li at 2.10 Å, 1 Fe at 2.24 Å
O ×2 at 0.0775 0.7112 0.5636; neighbours 1 P at 1.49 Å, 1 Li at 1.98 Å, 1 Fe at 2.34 Å
O ×2 at 0.4175 0.6582 0.3904; neighbours 2 P at 1.61 Å
O ×2 at 0.3779 0.5949 0.7413; neighbours 2 P at 1.59 Å
O ×2 at 0.4226 0.6453 0.1317; neighbours 1 P at 1.48 Å
Volume 242.9 Å³ per formula unit, formation energy -4500 kJ/mol